Relaxed crystal structures (calculated, machine-learned potential, ±0.05 eV per atom)

### GdNi4Al
Space group Cmmm (No. 65), 12 atoms in the conventional cell
Cell: a = 5.017 Å, b = 8.427 Å, c = 4.013 Å
Gd ×2; neighbours 14 Ni at 2.79–3.17 Å, 4 Al at 3.21 Å, 2 Gd at 4.01 Å
Al ×2; neighbours 8 Ni at 2.45 Å, 4 Gd at 3.21 Å
Ni ×4; neighbours 2 Al at 2.46 Å, 7 Ni at 2.46–2.86 Å, 3 Gd at 2.79–2.88 Å
Ni ×4; neighbours 2 Al at 2.45 Å, 6 Ni at 2.46–2.51 Å, 4 Gd at 3.17 Å
Volume 84.8 Å³ per formula unit, formation energy -2.97 eV per formula unit

### GdNiAl4
Space group Cmcm (No. 63), 24 atoms in the conventional cell
Cell: a = 4.069 Å, b = 15.497 Å, c = 6.544 Å
Gd ×4; neighbours 13 Al at 2.99–3.33 Å, 4 Ni at 3.19–3.68 Å, 4 Gd at 4.07–4.87 Å
Al ×4; neighbours 6 Al at 2.87–2.96 Å, 4 Gd at 3.17 Å
Al ×4; neighbours 1 Ni at 2.30 Å, 8 Al at 2.87–2.98 Å, 3 Gd at 2.99–3.33 Å
Al ×8; neighbours 3 Ni at 2.38–2.47 Å, 6 Al at 2.59–2.98 Å, 3 Gd at 3.05–3.28 Å
Ni ×4; neighbours 7 Al at 2.30–2.47 Å, 4 Gd at 3.19–3.68 Å
Volume 103.1 Å³ per formula unit, formation energy -3.48 eV per formula unit

* * *

Relaxed crystal structures (±1.2 kcal/mol per atom)

GdNi2Al3
Space group P6/mmm (No. 191), 18 atoms in the conventional cell
Cell: a = 9.026 Å, c = 4.059 Å
Gd ×2 at 0.6667 0.3333 0.5000; neighbours 6 Ni at 3.12 Å, 12 Al at 3.19–3.30 Å, 2 Gd at 4.06 Å
Gd ×1 at 0.0000 0.0000 0.0000; neighbours 6 Ni at 2.84 Å, 12 Al at 3.36 Å, 2 Gd at 4.06 Å
Al ×3 at 0.0000 0.5000 0.0000; neighbours 4 Ni at 2.49 Å, 4 Al at 2.74 Å, 4 Gd at 3.30 Å
Al ×6 at 0.0000 0.7037 0.5000; neighbours 4 Ni at 2.49 Å, 4 Al at 2.67–2.74 Å, 4 Gd at 3.19–3.36 Å
Ni ×6 at 0.3638 0.1819 0.0000; neighbours 6 Al at 2.49 Å, 2 Ni at 2.84 Å, 3 Gd at 2.84–3.12 Å
Volume 95.5 Å³ per formula unit, formation energy -90 kcal/mol
Same arrangement of atoms: LuNi2Al3, EuPd2Al3, DyNi2Al3, YNi2Al3

Gd3Al5O12
Space group Ia-3d (No. 230), 160 atoms in the conventional cell
Cell: a = 12.060 Å
Gd ×24 at 0.7500 0.3750 0.0000; neighbours 8 O at 2.33–2.46 Å
Al ×16 at 0.2500 0.7500 0.7500; neighbours 6 O at 1.92 Å
Al ×24 at 0.7500 0.6250 0.0000; neighbours 4 O at 1.77 Å
O ×96 at 0.8516 0.9683 0.5495; neighbours 2 Al at 1.77–1.92 Å, 2 Gd at 2.33–2.46 Å
Volume 219.3 Å³ per formula unit, formation energy -1690 kcal/mol
Same arrangement of atoms: Eu3Ga5O12, Sm3Ga5O12, Lu3Ga5O12, Dy3Ga5O12